Relaxed crystal structure (computed, ±0.03 eV/atom)

Li2MnOF3
Space group Cm (No. 8), 28 atoms in the conventional cell
Cell: a = 9.299 Å, b = 6.176 Å, c = 5.899 Å, β = 127.32 °
Li ×4 at 0.7454 0.7734 0.4953
Li ×2 at 0.4985 0.5000 0.4970
Li ×2 at 0.3901 0.0000 0.1376
Mn ×2 at 0.5119 0.5000 0.9981
Mn ×2 at 0.5392 0.0000 0.8104
O ×4 at 0.0142 0.7967 0.7734
F ×2 at 0.2992 0.0000 0.3365
F ×2 at 0.3068 0.0000 0.7662
F ×4 at 0.5012 0.2928 0.2340
F ×2 at 0.7098 0.0000 0.7064
F ×2 at 0.7226 0.0000 0.2425
Volume 67.4 Å³ per formula unit, formation energy -2.768 eV/atom

Relaxed crystal structures (±0.7 kcal/mol per atom)

### Li3FeTi3P6O24
Space group R3 (No. 146), 111 atoms in the conventional cell
Cell: a = 8.260 Å, c = 22.274 Å
Li ×9 at 0.9404 0.6376 0.3753; neighbours 4 O at 1.98–2.03 Å
Ti ×3 at 0.3333 0.6667 0.5221; neighbours 6 O at 1.91 Å
Ti ×3 at 0.0000 0.0000 0.6425; neighbours 6 O at 1.87–2.02 Å
Ti ×3 at 0.6667 0.3333 0.4786; neighbours 6 O at 1.86–2.04 Å
Fe ×3 at 0.0000 0.0000 0.3490; neighbours 6 O at 1.98–2.01 Å
P ×9 at 0.9565 0.6207 0.5824; neighbours 4 O at 1.51–1.54 Å
P ×9 at 0.6153 0.6653 0.4143; neighbours 4 O at 1.51–1.55 Å
O ×9 at 0.1110 0.5358 0.3649; neighbours 1 P at 1.55 Å, 1 Li at 1.98 Å, 1 Ti at 2.02 Å
O ×9 at 0.1630 0.6982 0.5723; neighbours 1 P at 1.51 Å, 1 Ti at 1.91 Å
O ×9 at 0.8479 0.5272 0.5248; neighbours 1 P at 1.53 Å, 1 Ti at 1.86 Å
O ×9 at 0.9197 0.7806 0.5980; neighbours 1 P at 1.54 Å, 1 Ti at 1.87 Å
O ×9 at 0.5223 0.6627 0.4731; neighbours 1 P at 1.51 Å, 1 Ti at 1.92 Å
O ×9 at 0.7017 0.5376 0.4199; neighbours 1 P at 1.55 Å, 1 Li at 1.98 Å, 1 Ti at 2.04 Å
O ×9 at 0.7656 0.8640 0.3984; neighbours 1 P at 1.52 Å, 1 Fe at 2.01 Å, 1 Li at 2.03 Å
O ×9 at 0.5877 0.1035 0.6350; neighbours 1 P at 1.53 Å, 1 Fe at 1.98 Å, 1 Li at 2.02 Å
Volume 438.7 Å³ per formula unit, formation energy −2312 kcal/mol

### LiNi2S4
Space group Fd-3m (No. 227), 56 atoms in the conventional cell, origin choice 2
Cell: a = 9.636 Å
Li ×8 at 0.1250 0.1250 0.1250; neighbours 4 S at 2.32 Å
Ni ×16 at 0.0000 0.7500 0.2500; neighbours 6 S at 2.28 Å
S ×32 at 0.7362 0.0138 0.0138; neighbours 3 Ni at 2.28 Å, 1 Li at 2.32 Å
Volume 111.8 Å³ per formula unit, formation energy −89 kcal/mol

### Sr2MgCu2Bi2O8
Space group C2/m (No. 12), 30 atoms in the conventional cell
Cell: a = 29.949 Å, b = 3.685 Å, c = 3.778 Å, β = 91.65 °
Sr ×4 at 0.3939 0.5000 0.3917; neighbours 9 O at 2.56–2.78 Å
Mg ×2 at 0.5000 0.5000 0.5000; neighbours 6 O at 2.10–2.31 Å
Cu ×4 at 0.0463 0.5000 0.0836; neighbours 4 O at 1.84–1.90 Å
Bi ×4 at 0.2996 0.0000 0.8124; neighbours 3 O at 2.03–2.24 Å
O ×4 at 0.1966 0.0000 0.5203; neighbours 2 Bi at 2.24 Å, 1 Sr at 2.74 Å
O ×4 at 0.4525 0.5000 0.8981; neighbours 2 Cu at 1.84 Å, 1 Mg at 2.10 Å, 2 Sr at 2.56–2.60 Å
O ×4 at 0.3668 0.0000 0.8942; neighbours 1 Bi at 2.03 Å, 4 Sr at 2.74–2.78 Å
O ×4 at 0.4545 0.0000 0.4136; neighbours 2 Cu at 1.88–1.90 Å, 2 Mg at 2.31 Å, 2 Sr at 2.59 Å
Volume 208.4 Å³ per formula unit, formation energy −618 kcal/mol